## Relaxed crystal structure (calculated, ±3 kJ/mol per atom)

### SbN3S4
Space group P1 (No. 1), 8 atoms in the conventional cell
Cell: a = 4.919 Å, b = 5.795 Å, c = 6.452 Å, α = 108.43 °, β = 102.72 °, γ = 110.40 °
Sb ×1 at 0.8503 0.9280 0.8591; neighbours 2 N at 2.07–2.18 Å, 2 S at 2.51–2.85 Å
S ×1 at 0.6889 0.4215 0.3303; neighbours 2 N at 1.49–1.62 Å
S ×1 at 0.0140 0.1335 0.5911; neighbours 1 S at 2.07 Å, 1 Sb at 2.51 Å
S ×1 at 0.0887 0.5056 0.0569; neighbours 1 N at 1.73 Å, 1 Sb at 2.85 Å
S ×1 at 0.3008 0.9484 0.5379; neighbours 2 N at 1.54–1.85 Å, 1 S at 2.07 Å
N ×1 at 0.9997 0.6114 0.3042; neighbours 3 S at 1.62–1.85 Å
N ×1 at 0.4131 0.9163 0.7648; neighbours 1 S at 1.54 Å, 1 Sb at 2.07 Å
N ×1 at 0.6444 0.5353 0.5557; neighbours 1 S at 1.49 Å, 1 Sb at 2.18 Å
Volume 151.8 Å³ per formula unit, formation energy 488 kJ/mol